## Mixtures of solids and their lowest-energy products at 0 K (computed)

TbN + LuN: no products of lower energy found

RbF + MgF2 ⟶ RbMgF3
Formation energies (eV): RbF -5.78; MgF2 -11.68; RbMgF3 -17.92.
ΔE = 1×(-17.92) − 1×(-5.78) − 1×(-11.68) = -0.46 ± 0.04 eV

LuCl3 + Rh: no products of lower energy found

3 HfS2 + 4 Dy ⟶ 4 DyS + Hf2S + HfS
Formation energies (eV): HfS2 -5.34; Dy 0.00; DyS -4.58; Hf2S -3.66; HfS -3.49.
ΔE = 4×(-4.58) + 1×(-3.66) + 1×(-3.49) − 3×(-5.34) − 4×(0.00) = -9.45 ± 0.4 eV

CeBr3 + Nd: no products of lower energy found

SnI2 + GaI3: no products of lower energy found

As2Te3 + 3 Sn ⟶ 2 As + 3 SnTe
Formation energies (eV): As2Te3 -0.04; Sn 0.00; As 0.00; SnTe -0.59.
ΔE = 2×(0.00) + 3×(-0.59) − 1×(-0.04) − 3×(0.00) = -1.73 ± 0.3 eV

MoS2 + Zr ⟶ Mo + ZrS2
Formation energies (eV): MoS2 -2.88; Zr 0.00; Mo 0.00; ZrS2 -5.23.
ΔE = 1×(0.00) + 1×(-5.23) − 1×(-2.88) − 1×(0.00) = -2.35 ± 0.14 eV

## Median bond lengths in relaxed crystals

bond  neighbours  average length, median (Å)  average length, middle 80% (Å)  crystals  example
Tb–N  6           2.42                        2.26–2.48                       4         Tb2N3

## Mixtures of solids and their lowest-energy products at 0 K

TbN + 3 Al -> AlN + TbAl2
Formation energies (kcal/mol): TbN -84; Al 0; AlN -75; TbAl2 -40.
ΔE = 1×(-75) + 1×(-40) − 1×(-84) − 3×(0) = -31 ± 10 kcal/mol

TlBr + SbBr3: no products of lower energy found

EuCl2 + BaCl2: no products of lower energy found

CeF4 + WF6: no products of lower energy found

TbN + Zn3N2: no products of lower energy found
TiF4 + Ag: no products of lower energy found
AsF3 + 3 Li -> As + 3 LiF   -237 ± 3 kcal/mol